# Relaxed crystal structures (calculated, from a machine-learned potential, ±3 kJ/mol per atom)

Li4Cu2Mn5O12
Space group P2_1 (No. 4), 46 atoms in the conventional cell
Cell: a = 5.175 Å, b = 8.739 Å, c = 9.636 Å, β = 99.19 °
Li ×2 at 0.5028 0.9095 0.2305; neighbours 6 O at 1.96–2.30 Å
Li ×2 at 0.0236 0.9218 0.7554; neighbours 5 O at 1.99–2.19 Å
Li ×2 at 0.7350 0.5771 0.0087; neighbours 6 O at 2.02–2.33 Å
Li ×2 at 0.0045 0.5928 0.7719; neighbours 6 O at 2.02–2.32 Å
Mn ×2 at 0.2350 0.9150 0.4861; neighbours 6 O at 1.89–2.18 Å
Mn ×2 at 0.7621 0.9220 0.9925; neighbours 6 O at 1.89–1.96 Å
Mn ×2 at 0.5080 0.7565 0.7552; neighbours 6 O at 1.87–2.29 Å
Mn ×2 at 0.2659 0.5822 0.5115; neighbours 6 O at 1.91–2.21 Å
Mn ×2 at 0.0020 0.7455 0.2376; neighbours 6 O at 1.89–2.32 Å
Cu ×2 at 0.2582 0.7448 0.0054; neighbours 6 O at 1.96–2.38 Å
Cu ×2 at 0.7459 0.7450 0.4912; neighbours 6 O at 1.97–2.40 Å
O ×2 at 0.4088 0.8978 0.8854; neighbours 2 Mn at 1.89–1.96 Å, 1 Cu at 2.00 Å, 2 Li at 2.07–2.19 Å
O ×2 at 0.5983 0.9167 0.5852; neighbours 3 Mn at 1.91–2.26 Å, 1 Cu at 1.97 Å
O ×2 at 0.3294 0.7636 0.3636; neighbours 3 Mn at 1.89–2.19 Å, 1 Li at 2.11 Å, 1 Cu at 2.31 Å
O ×2 at 0.8915 0.8965 0.3708; neighbours 3 Mn at 1.95–2.21 Å, 1 Cu at 1.99 Å, 2 Li at 2.24–2.32 Å
O ×2 at 0.6794 0.7687 0.1172; neighbours 2 Mn at 1.89 Å, 2 Li at 1.96–2.02 Å, 1 Cu at 2.28 Å
O ×2 at 0.1064 0.9153 0.1021; neighbours 2 Mn at 1.92–2.10 Å, 1 Cu at 1.99 Å, 3 Li at 2.02–2.22 Å
O ×2 at 0.3586 0.5744 0.8933; neighbours 2 Mn at 1.90–2.29 Å, 1 Cu at 1.96 Å, 3 Li at 2.02–2.08 Å
O ×2 at 0.8429 0.7704 0.8611; neighbours 2 Mn at 1.87–1.92 Å, 3 Li at 1.99–2.33 Å, 1 Cu at 2.38 Å
O ×2 at 0.6103 0.6012 0.6265; neighbours 3 Mn at 1.95–2.18 Å, 1 Cu at 2.02 Å, 2 Li at 2.28–2.30 Å
O ×2 at 0.1687 0.7391 0.6357; neighbours 3 Mn at 1.94–2.17 Å, 2 Li at 2.11–2.17 Å, 1 Cu at 2.40 Å
O ×2 at 0.9124 0.5715 0.4056; neighbours 3 Mn at 1.95–2.32 Å, 1 Cu at 1.99 Å, 1 Li at 2.10 Å
O ×2 at 0.1120 0.5854 0.1194; neighbours 2 Mn at 1.95–1.96 Å, 1 Cu at 2.00 Å, 2 Li at 2.06 Å
Volume 215.1 Å³ per formula unit, formation energy -4176 kJ/mol

ZnNi2O4
Space group Pnma (No. 62), 28 atoms in the conventional cell
Cell: a = 8.566 Å, b = 2.824 Å, c = 10.420 Å
Zn ×4 at 0.7665 0.2500 0.3344; neighbours 5 O at 2.06–2.23 Å
Ni ×4 at 0.9318 0.7500 0.1012; neighbours 6 O at 1.86–1.89 Å
Ni ×4 at 0.0761 0.2500 0.3877; neighbours 6 O at 2.02–2.08 Å
O ×4 at 0.4072 0.7500 0.0807; neighbours 3 Ni at 2.02–2.05 Å, 2 Zn at 2.06 Å
O ×4 at 0.4904 0.7500 0.6997; neighbours 3 Ni at 1.87–2.04 Å, 1 Zn at 2.23 Å
O ×4 at 0.1207 0.7500 0.0113; neighbours 3 Ni at 1.87–1.89 Å
O ×4 at 0.2644 0.2500 0.8214; neighbours 3 Ni at 1.86–2.08 Å, 2 Zn at 2.17 Å
Volume 63.0 Å³ per formula unit, formation energy -797 kJ/mol